Relaxed crystal structures (calculated, machine-learned potential, ±3 kJ/mol per atom)

LiSbP2O7
Space group P-1 (No. 2), 44 atoms in the conventional cell
Cell: a = 7.291 Å, b = 8.609 Å, c = 8.971 Å, α = 82.98 °, β = 87.40 °, γ = 67.70 °
Li ×2 at 0.0918 0.1039 0.4338; neighbours 5 O at 1.87–2.38 Å
Li ×2 at 0.4410 0.3890 0.9161; neighbours 5 O at 2.03–2.39 Å
Sb ×2 at 0.1195 0.1528 0.0721; neighbours 4 O at 2.06–2.21 Å
Sb ×2 at 0.3696 0.3789 0.5381; neighbours 5 O at 2.00–2.21 Å
P ×2 at 0.0392 0.4751 0.2640; neighbours 4 O at 1.51–1.58 Å
P ×2 at 0.4497 0.0554 0.7806; neighbours 4 O at 1.49–1.58 Å
P ×2 at 0.1794 0.7764 0.2732; neighbours 4 O at 1.49–1.60 Å
P ×2 at 0.3138 0.7734 0.7702; neighbours 4 O at 1.49–1.62 Å
O ×2 at 0.1288 0.3622 0.4087; neighbours 1 P at 1.53 Å, 1 Sb at 2.21 Å, 1 Li at 2.32 Å
O ×2 at 0.1266 0.3885 0.1259; neighbours 1 P at 1.51 Å, 1 Sb at 2.16 Å
O ×2 at 0.3322 0.0636 0.2385; neighbours 1 P at 1.55 Å, 1 Sb at 2.06 Å, 1 Li at 2.38 Å
O ×2 at 0.1854 0.4612 0.7334; neighbours 1 P at 1.52 Å, 1 Sb at 2.18 Å, 1 Li at 2.39 Å
O ×2 at 0.3769 0.1506 0.6238; neighbours 1 P at 1.55 Å, 1 Sb at 2.00 Å
O ×2 at 0.0853 0.6411 0.2497; neighbours 2 P at 1.58–1.60 Å
O ×2 at 0.4163 0.1608 0.9066; neighbours 1 P at 1.49 Å, 1 Li at 2.05 Å
O ×2 at 0.0882 0.8131 0.7562; neighbours 1 P at 1.56 Å, 1 Sb at 2.08 Å, 1 Li at 2.08 Å
O ×2 at 0.1384 0.8890 0.1234; neighbours 1 P at 1.53 Å, 1 Sb at 2.21 Å
O ×2 at 0.0856 0.8659 0.4050; neighbours 1 P at 1.49 Å, 2 Li at 1.87–2.11 Å
O ×2 at 0.6818 0.0537 0.1802; neighbours 2 P at 1.58–1.62 Å
O ×2 at 0.4088 0.6357 0.8923; neighbours 1 P at 1.49 Å, 2 Li at 2.03 Å
O ×2 at 0.5981 0.3272 0.7098; neighbours 1 P at 1.53 Å, 1 Li at 2.15 Å, 1 Sb at 2.20 Å
O ×2 at 0.5944 0.2386 0.3838; neighbours 1 P at 1.50 Å, 1 Sb at 2.18 Å
Volume 129.3 Å³ per formula unit, formation energy -2431 kJ/mol

---

Li3Sb2P3O12
Space group C2 (No. 5), 80 atoms in the conventional cell
Cell: a = 13.875 Å, b = 9.254 Å, c = 8.271 Å, β = 116.24 °
Li ×4 at 0.2430 0.7487 0.7324; neighbours 6 O at 2.04–2.27 Å
Li ×2 at 0.0000 0.3640 0.0000; neighbours 4 O at 1.81–2.04 Å
Li ×2 at 0.0000 0.6264 0.5000; neighbours 4 O at 1.96–2.07 Å
Li ×4 at 0.3108 0.5609 0.1214; neighbours 4 O at 1.97–2.07 Å
Sb ×4 at 0.8998 0.2427 0.5896; neighbours 5 O at 2.01–2.35 Å
Sb ×4 at 0.9050 0.7498 0.0903; neighbours 4 O at 2.07–2.37 Å
P ×4 at 0.8254 0.5731 0.6514; neighbours 4 O at 1.51–1.57 Å
P ×2 at 0.0000 0.0873 0.0000; neighbours 4 O at 1.52–1.56 Å
P ×2 at 0.0000 0.9113 0.5000; neighbours 4 O at 1.50–1.59 Å
P ×4 at 0.8315 0.4218 0.1539; neighbours 4 O at 1.49–1.59 Å
O ×4 at 0.1772 0.3708 0.6817; neighbours 1 P at 1.49 Å, 1 Sb at 2.34 Å
O ×4 at 0.5715 0.4965 0.4432; neighbours 1 P at 1.50 Å, 1 Sb at 2.35 Å
O ×4 at 0.8145 0.4054 0.6448; neighbours 1 P at 1.56 Å, 1 Li at 2.06 Å, 1 Sb at 2.09 Å
O ×4 at 0.9345 0.3886 0.1455; neighbours 1 P at 1.49 Å, 1 Li at 1.81 Å
O ×4 at 0.7419 0.6450 0.4727; neighbours 1 P at 1.57 Å, 1 Sb at 2.01 Å, 1 Li at 2.04 Å
O ×4 at 0.9342 0.6160 0.6663; neighbours 1 P at 1.51 Å, 1 Li at 1.96 Å
O ×4 at 0.0809 0.1889 0.1484; neighbours 1 P at 1.56 Å, 2 Li at 2.04–2.26 Å, 1 Sb at 2.12 Å
O ×4 at 0.0771 0.8053 0.6541; neighbours 1 P at 1.59 Å, 2 Li at 2.07–2.16 Å, 1 Sb at 2.08 Å
O ×4 at 0.1997 0.6198 0.1948; neighbours 1 P at 1.52 Å, 1 Li at 1.97 Å
O ×4 at 0.5649 0.5007 0.9267; neighbours 1 P at 1.52 Å, 1 Li at 2.01 Å, 1 Sb at 2.37 Å
O ×4 at 0.8105 0.5906 0.1365; neighbours 1 P at 1.58 Å, 2 Li at 2.07–2.14 Å, 1 Sb at 2.12 Å
O ×4 at 0.7383 0.3567 0.9758; neighbours 1 P at 1.59 Å, 2 Li at 2.05–2.27 Å, 1 Sb at 2.07 Å
Volume 238.1 Å³ per formula unit, formation energy -4368 kJ/mol

---

LiSbP2O8
Space group P2_1/m (No. 11), 24 atoms in the conventional cell
Cell: a = 4.783 Å, b = 5.702 Å, c = 9.773 Å, β = 91.25 °
Li ×2 at 0.4040 0.2500 0.2790; neighbours 6 O at 1.94–2.41 Å
Sb ×2 at 0.9424 0.7500 0.2222; neighbours 6 O at 1.92–2.01 Å, 1 P at 2.71 Å
P ×2 at 0.3689 0.7500 0.4102; neighbours 4 O at 1.46–1.59 Å, 1 Sb at 2.71 Å
P ×2 at 0.8948 0.2500 0.0867; neighbours 4 O at 1.47–1.57 Å
O ×2 at 0.6468 0.2500 0.4404; neighbours 1 P at 1.46 Å, 1 Li at 1.94 Å
O ×2 at 0.6778 0.7500 0.3674; neighbours 1 P at 1.54 Å, 1 Sb at 1.92 Å
O ×4 at 0.2052 0.9537 0.3324; neighbours 1 P at 1.59 Å, 1 Sb at 2.01 Å, 1 Li at 2.01 Å
O ×4 at 0.7469 0.0329 0.1530; neighbours 1 P at 1.57 Å, 1 Sb at 1.98 Å, 1 Li at 2.41 Å
O ×2 at 0.2001 0.2500 0.1057; neighbours 1 P at 1.47 Å, 1 Li at 1.94 Å
O ×2 at 0.1955 0.7500 0.0676; neighbours 1 P at 1.56 Å, 1 Sb at 1.96 Å
Volume 133.2 Å³ per formula unit, formation energy -2544 kJ/mol

---

LiSbP4O12
Space group P-1 (No. 2), 36 atoms in the conventional cell
Cell: a = 7.296 Å, b = 8.078 Å, c = 10.461 Å, α = 100.88 °, β = 101.88 °, γ = 115.83 °
Li ×2 at 0.7767 0.9060 0.7895; neighbours 3 O at 1.82–1.89 Å
Sb ×2 at 0.8606 0.5457 0.7414; neighbours 4 O at 2.03–2.26 Å
P ×2 at 0.3164 0.1967 0.5339; neighbours 4 O at 1.47–1.60 Å
P ×2 at 0.2882 0.6176 0.9997; neighbours 4 O at 1.49–1.58 Å
P ×2 at 0.9222 0.2269 0.5221; neighbours 4 O at 1.46–1.59 Å
P ×2 at 0.7414 0.7664 0.0395; neighbours 4 O at 1.46–1.61 Å
O ×2 at 0.7027 0.7274 0.8890; neighbours 1 P at 1.49 Å, 1 Li at 1.89 Å
O ×2 at 0.8091 0.4004 0.8867; neighbours 1 P at 1.50 Å, 1 Sb at 2.09 Å
O ×2 at 0.5169 0.3383 0.6497; neighbours 1 P at 1.49 Å, 1 Sb at 2.18 Å
O ×2 at 0.3017 0.2132 0.3950; neighbours 1 P at 1.47 Å, 1 Li at 1.83 Å
O ×2 at 0.1961 0.6842 0.8931; neighbours 1 P at 1.49 Å, 1 Sb at 2.26 Å
O ×2 at 0.9348 0.3161 0.4125; neighbours 1 P at 1.46 Å
O ×2 at 0.2736 0.4229 0.9237; neighbours 2 P at 1.57–1.61 Å
O ×2 at 0.2757 0.9876 0.5377; neighbours 2 P at 1.59 Å
O ×2 at 0.9333 0.9373 0.1404; neighbours 1 P at 1.46 Å, 1 Li at 1.82 Å
O ×2 at 0.4638 0.2350 0.9271; neighbours 2 P at 1.58–1.60 Å
O ×2 at 0.1228 0.2012 0.5803; neighbours 2 P at 1.58–1.60 Å
O ×2 at 0.1052 0.6800 0.3483; neighbours 1 P at 1.52 Å, 1 Sb at 2.03 Å
Volume 257.6 Å³ per formula unit, formation energy -3985 kJ/mol

---

LiSbP4O12
Space group P-1 (No. 2), 36 atoms in the conventional cell
Cell: a = 6.749 Å, b = 7.765 Å, c = 9.723 Å, α = 89.10 °, β = 80.42 °, γ = 65.26 °
Li ×2 at 0.6722 0.6967 0.2428; neighbours 4 O at 1.87–2.30 Å
Sb ×2 at 0.2909 0.3834 0.2436; neighbours 4 O at 2.02–2.20 Å
P ×2 at 0.3416 0.8167 0.0241; neighbours 4 O at 1.47–1.59 Å
P ×2 at 0.6738 0.1797 0.4678; neighbours 4 O at 1.46–1.60 Å
P ×2 at 0.0522 0.2241 0.0309; neighbours 4 O at 1.46–1.60 Å
P ×2 at 0.9302 0.7665 0.4823; neighbours 4 O at 1.48–1.58 Å
O ×2 at 0.4414 0.6951 0.1336; neighbours 1 P at 1.47 Å, 1 Li at 2.03 Å
O ×2 at 0.5905 0.2699 0.3401; neighbours 1 P at 1.49 Å, 1 Sb at 2.20 Å
O ×2 at 0.0477 0.3620 0.1397; neighbours 1 P at 1.50 Å, 1 Sb at 2.13 Å
O ×2 at 0.5193 0.1800 0.5922; neighbours 1 P at 1.46 Å, 1 Li at 1.87 Å
O ×2 at 0.8521 0.7772 0.1155; neighbours 1 P at 1.46 Å, 1 Li at 1.87 Å
O ×2 at 0.5003 0.8412 0.9028; neighbours 1 P at 1.52 Å, 1 Sb at 2.10 Å
O ×2 at 0.1777 0.7172 0.4954; neighbours 2 P at 1.58–1.60 Å
O ×2 at 0.7982 0.2648 0.0486; neighbours 2 P at 1.59 Å
O ×2 at 0.8556 0.9682 0.4195; neighbours 2 P at 1.58–1.60 Å
O ×2 at 0.1616 0.0175 0.0899; neighbours 2 P at 1.58–1.60 Å
O ×2 at 0.0657 0.3783 0.6162; neighbours 1 P at 1.48 Å, 1 Li at 2.30 Å
O ×2 at 0.2057 0.2085 0.3722; neighbours 1 P at 1.52 Å, 1 Sb at 2.02 Å
Volume 227.8 Å³ per formula unit, formation energy -4004 kJ/mol

---

LiTi3SbP6O24
Space group R3 (No. 146), 105 atoms in the conventional cell
Cell: a = 8.360 Å, c = 21.720 Å
Li ×3 at 0.6667 0.3333 0.3493; neighbours 3 O at 2.12 Å
Ti ×3 at 0.6667 0.3333 0.4784; neighbours 6 O at 1.88–1.98 Å
Ti ×3 at 0.0000 0.0000 0.3574; neighbours 6 O at 1.90–1.96 Å
Ti ×3 at 0.0000 0.0000 0.6416; neighbours 6 O at 1.90–1.94 Å
Sb ×3 at 0.3333 0.6667 0.5224; neighbours 6 O at 1.93–1.95 Å
P ×9 at 0.3397 0.9558 0.4136; neighbours 4 O at 1.51–1.55 Å
P ×9 at 0.9523 0.6143 0.5845; neighbours 4 O at 1.51–1.55 Å
O ×9 at 0.5986 0.1208 0.6370; neighbours 1 P at 1.51 Å, 1 Ti at 1.96 Å
O ×9 at 0.4845 0.1599 0.4186; neighbours 1 P at 1.52 Å, 1 Ti at 1.98 Å, 1 Li at 2.12 Å
O ×9 at 0.1491 0.9325 0.4039; neighbours 1 P at 1.52 Å, 1 Ti at 1.90 Å
O ×9 at 0.3288 0.8608 0.4760; neighbours 1 P at 1.55 Å, 1 Sb at 1.93 Å
O ×9 at 0.8579 0.5236 0.5239; neighbours 1 P at 1.53 Å, 1 Ti at 1.88 Å
O ×9 at 0.1616 0.6798 0.5801; neighbours 1 P at 1.55 Å, 1 Sb at 1.95 Å
O ×9 at 0.9325 0.7832 0.5944; neighbours 1 P at 1.52 Å, 1 Ti at 1.90 Å
O ×9 at 0.4753 0.5999 0.3624; neighbours 1 P at 1.51 Å, 1 Ti at 1.94 Å
Volume 438.2 Å³ per formula unit, formation energy -8932 kJ/mol
Same arrangement of atoms: LiTi3NbP6O24, LiSn3NbP6O24, LiSn3SbP6O24

---

LiScP2O7
Space group P2_1 (No. 4), 22 atoms in the conventional cell
Cell: a = 4.911 Å, b = 8.353 Å, c = 7.030 Å, β = 109.72 °
Li ×2 at 0.1858 0.3565 0.6635; neighbours 4 O at 1.95–2.06 Å
Sc ×2 at 0.2154 0.0008 0.7319; neighbours 6 O at 2.03–2.14 Å
P ×2 at 0.5953 0.1794 0.4679; neighbours 4 O at 1.51–1.60 Å
P ×2 at 0.2053 0.2866 0.0773; neighbours 4 O at 1.50–1.61 Å
O ×2 at 0.9435 0.3235 0.1336; neighbours 1 P at 1.50 Å, 1 Sc at 2.05 Å
O ×2 at 0.3985 0.1583 0.2363; neighbours 2 P at 1.60 Å
O ×2 at 0.2026 0.5365 0.4914; neighbours 1 P at 1.52 Å, 1 Li at 1.95 Å, 1 Sc at 2.14 Å
O ×2 at 0.6041 0.6791 0.4084; neighbours 1 P at 1.51 Å, 1 Li at 1.97 Å, 1 Sc at 2.14 Å
O ×2 at 0.1351 0.2022 0.8755; neighbours 1 P at 1.52 Å, 1 Li at 2.05 Å, 1 Sc at 2.07 Å
O ×2 at 0.2418 0.8364 0.5134; neighbours 1 P at 1.52 Å, 1 Li at 2.06 Å, 1 Sc at 2.10 Å
O ×2 at 0.3864 0.4338 0.0823; neighbours 1 P at 1.51 Å, 1 Sc at 2.03 Å
Volume 135.7 Å³ per formula unit, formation energy -3168 kJ/mol

---

Li11Sc7TiP12O48
Space group P1 (No. 1), 79 atoms in the conventional cell
Cell: a = 9.273 Å, b = 9.844 Å, c = 10.067 Å, α = 91.51 °, β = 98.15 °, γ = 92.75 °
Li: neighbours 3 to 5 O at 1.82–2.49 Å
Sc: neighbours 5 to 7 O at 1.79–2.70 Å
Ti: neighbours 5 O at 1.73–2.17 Å
P: neighbours 3 to 4 O at 1.47–1.74 Å, 0 to 1 P at 2.15–2.18 Å
O: neighbours 0 to 2 P at 1.47–1.74 Å, 0 to 2 Sc at 1.79–2.70 Å, 0 to 3 Li at 1.82–2.49 Å, 0 to 1 Ti at 1.73–2.17 Å, 0 to 1 O at 1.46–1.50 Å
Volume 908.1 Å³ per formula unit, formation energy -19463 kJ/mol